Relaxed crystal structures (computed, ±1.2 kcal/mol per atom)

Eu2VWO6
Space group Fm-3m (No. 225), 40 atoms in the conventional cell
Cell: a = 7.843 Å
Eu ×8 at 0.7500 0.2500 0.7500; neighbours 12 O at 2.77 Å
V ×4 at 0.5000 0.0000 0.5000; neighbours 6 O at 1.99 Å
W ×4 at 0.0000 0.0000 0.5000; neighbours 6 O at 1.94 Å
O ×24 at 0.7532 0.0000 0.5000; neighbours 1 W at 1.94 Å, 1 V at 1.99 Å, 4 Eu at 2.77 Å
Volume 120.6 Å³ per formula unit, formation energy -664 kcal/mol
Same arrangement of atoms: Cs2LiLaCl6, K2CuMoBr6, Cs2AgNdI6, Rb2NaInF6

---

Na4Sc2Hf2Si3S3O24
Space group P1 (No. 1), 114 atoms in the conventional cell
Cell: a = 8.877 Å, b = 8.885 Å, c = 22.750 Å, α = 89.74 °, β = 89.82 °, γ = 60.06 °
Na: neighbours 6 to 8 O at 2.27–3.01 Å
Hf: neighbours 6 O at 1.91–2.31 Å
Sc: neighbours 6 O at 1.91–2.37 Å
Si: neighbours 4 O at 1.58–1.67 Å
S: neighbours 4 O at 1.44–1.49 Å
O: neighbours 0 to 1 Si at 1.58–1.67 Å, 0 to 1 Sc at 1.91–2.37 Å, 0 to 3 Na at 2.27–3.01 Å, 0 to 1 S at 1.44–1.49 Å, 0 to 1 Hf at 1.91–2.31 Å
Volume 518.3 Å³ per formula unit, formation energy -2417 kcal/mol

---

CaAuBi
Space group P6_3mc (No. 186), 6 atoms in the conventional cell
Cell: a = 4.752 Å, c = 7.752 Å
Ca ×2 at 0.0000 0.0000 0.4859; neighbours 6 Au at 3.07–3.71 Å, 6 Bi at 3.23–3.50 Å, 2 Ca at 3.88 Å
Bi ×2 at 0.6667 0.3333 0.2057; neighbours 4 Au at 2.86–3.08 Å, 6 Ca at 3.23–3.50 Å
Au ×2 at 0.6667 0.3333 0.8085; neighbours 4 Bi at 2.86–3.08 Å, 6 Ca at 3.07–3.71 Å
Volume 75.8 Å³ per formula unit, formation energy -48 kcal/mol
Same arrangement of atoms: ScCuSn, ScAuSn, YbZnPb, SrHgPb

---

SrEu
Space group P-6m2 (No. 187), 2 atoms in the conventional cell
Cell: a = 4.184 Å, c = 6.833 Å
Sr ×1 at 0.6667 0.3333 0.5000; neighbours 6 Sr at 4.18 Å, 6 Eu at 4.18 Å
Eu ×1 at 0.0000 0.0000 0.0000; neighbours 6 Eu at 4.18 Å, 6 Sr at 4.18 Å
Volume 103.5 Å³ per formula unit, formation energy 1 kcal/mol
Same arrangement of atoms: VGa, RuRh, MnZn, OsIr

---

Li4Co5CrO12
Space group C2/m (No. 12), 44 atoms in the conventional cell
Cell: a = 4.824 Å, b = 8.349 Å, c = 9.716 Å, β = 99.57 °
Li ×8 at 0.9135 0.3340 0.7429; neighbours 6 O at 2.06–2.15 Å
Cr ×2 at 0.5000 0.5000 0.0000; neighbours 6 O at 1.93 Å
Co ×4 at 0.0000 0.1649 0.5000; neighbours 6 O at 1.88–1.90 Å
Co ×4 at 0.0000 0.6668 0.0000; neighbours 6 O at 1.90 Å
Co ×2 at 0.0000 0.5000 0.5000; neighbours 6 O at 1.87–1.90 Å
O ×8 at 0.8668 0.1691 0.1071; neighbours 2 Co at 1.90 Å, 1 Cr at 1.93 Å, 2 Li at 2.15 Å
O ×8 at 0.8013 0.3307 0.3969; neighbours 3 Co at 1.88–1.90 Å, 2 Li at 2.08 Å
O ×4 at 0.7074 0.5000 0.6049; neighbours 3 Co at 1.87–1.90 Å, 2 Li at 2.06 Å
O ×4 at 0.8737 0.5000 0.1071; neighbours 2 Co at 1.90 Å, 1 Cr at 1.93 Å, 2 Li at 2.14 Å
Volume 192.9 Å³ per formula unit, formation energy -848 kcal/mol

---

CrO
Space group Cmmm (No. 65), 16 atoms in the conventional cell
Cell: a = 5.934 Å, b = 10.639 Å, c = 2.964 Å
Cr ×4 at 0.2643 0.0000 0.5000; neighbours 4 O at 1.99 Å
Cr ×4 at 0.5000 0.2514 0.0000; neighbours 4 O at 1.99 Å
O ×8 at 0.7527 0.3751 0.0000; neighbours 4 Cr at 1.99 Å
Volume 23.4 Å³ per formula unit, formation energy -84 kcal/mol

---

Bi2S3O12
Space group R-3 (No. 148), 102 atoms in the conventional cell
Cell: a = 8.997 Å, c = 22.287 Å
Bi ×6 at 0.6667 0.3333 0.9934; neighbours 6 O at 2.25–2.40 Å
Bi ×6 at 0.0000 0.0000 0.8494; neighbours 6 O at 2.23–2.51 Å
S ×18 at 0.3156 0.9568 0.9102; neighbours 4 O at 1.46–1.50 Å
O ×18 at 0.3493 0.9429 0.8470; neighbours 1 S at 1.46 Å, 1 Bi at 2.51 Å
O ×18 at 0.1903 0.0173 0.9168; neighbours 1 S at 1.48 Å, 1 Bi at 2.23 Å
O ×18 at 0.4716 0.0717 0.9430; neighbours 1 S at 1.46 Å, 1 Bi at 2.40 Å
O ×18 at 0.7880 0.9030 0.7287; neighbours 1 S at 1.50 Å, 1 Bi at 2.25 Å
Volume 260.3 Å³ per formula unit, formation energy -572 kcal/mol

---

KLaDyFeO6
Space group F-43m (No. 216), 40 atoms in the conventional cell
Cell: a = 7.998 Å
K ×4 at 0.0000 0.0000 0.5000; neighbours 12 O at 2.83 Å
La ×4 at 0.0000 0.0000 0.0000; neighbours 12 O at 2.83 Å
Dy ×4 at 0.2500 0.2500 0.7500; neighbours 6 O at 2.16 Å
Fe ×4 at 0.2500 0.7500 0.7500; neighbours 6 O at 1.84 Å
O ×24 at 0.5199 0.2500 0.7500; neighbours 1 Fe at 1.84 Å, 1 Dy at 2.16 Å, 2 K at 2.83 Å, 2 La at 2.83 Å
Volume 127.9 Å³ per formula unit, formation energy -582 kcal/mol
Same arrangement of atoms: BaSrEuSbO6, ZnPrEuNbO6, KMgCeWO6, NaBaPrBiO6